Crystal structure (computed, ±0.03 eV per atom)

### K2TiO3F4
Space group C2/c (No. 15), 80 atoms in the conventional cell
Cell: a = 17.095 Å, b = 6.515 Å, c = 12.077 Å, β = 117.41 °
K ×8 at 0.1889 0.2364 0.3338
K ×8 at 0.4343 0.2447 0.3677
Ti ×8 at 0.1703 0.1679 0.0328
O ×8 at 0.0816 0.1504 0.0839
O ×8 at 0.1088 0.3615 0.0788
O ×8 at 0.5222 0.8820 0.3060
F ×8 at 0.4056 0.3198 0.1389
F ×8 at 0.2320 0.4214 0.0176
F ×8 at 0.2642 0.1328 0.1955
F ×8 at 0.3438 0.3726 0.4788
Volume 149.3 Å³ per formula unit, formation energy -25.97 eV per formula unit